Crystal structures (computed, machine-learned potential, ±0.05 eV per atom)

CaMg2C3O9
Space group P-1 (No. 2), 30 atoms in the conventional cell
Cell: a = 5.875 Å, b = 7.534 Å, c = 8.200 Å, α = 111.19 °, β = 103.43 °, γ = 105.83 °
Ca ×2 at 0.6660 0.6690 0.3323
Mg ×1 at 0.0000 0.5000 0.0000
Mg ×2 at 0.3306 0.8294 0.6658
Mg ×1 at 0.0000 0.0000 0.0000
C ×2 at 0.5035 0.2360 0.9978
C ×2 at 0.8501 0.5837 0.6748
C ×2 at 0.1773 0.9157 0.3276
O ×2 at 0.6874 0.4143 0.0764
O ×2 at 0.0185 0.7701 0.7544
O ×2 at 0.3607 0.0928 0.4060
O ×2 at 0.7741 0.5008 0.7736
O ×2 at 0.1046 0.8354 0.4300
O ×2 at 0.4102 0.1644 0.0991
O ×2 at 0.9395 0.1798 0.8524
O ×2 at 0.2471 0.5184 0.5053
O ×2 at 0.5892 0.8664 0.1812
Volume 151.3 Å³ per formula unit, formation energy -35.79 eV per formula unit

Sm3In5
Space group Cmcm (No. 63), 32 atoms in the conventional cell
Cell: a = 9.962 Å, b = 8.087 Å, c = 10.323 Å
Sm ×4 at 0.0000 0.1251 0.7500
Sm ×8 at 0.2047 0.5000 0.5000
In ×8 at 0.7132 0.2873 0.7500
In ×8 at 0.0000 0.1930 0.4515
In ×4 at 0.0000 0.5086 0.7500
Volume 207.9 Å³ per formula unit, formation energy -5.20 eV per formula unit

TlSr5Al11Si13O48
Space group P1 (No. 1), 78 atoms in the conventional cell
Cell: a = 12.189 Å, b = 12.217 Å, c = 12.439 Å, α = 89.27 °, β = 89.98 °, γ = 89.65 °
Sr: neighbours 5 to 6 O at 2.32–3.27 Å
Al: neighbours 4 O at 1.66–1.80 Å
Tl: neighbours 3 O at 2.53–3.12 Å
Si: neighbours 4 O at 1.58–1.68 Å
O: neighbours 0 to 2 Si at 1.58–1.68 Å, 0 to 2 Sr at 2.32–3.27 Å, 0 to 2 Al at 1.66–1.80 Å, 0 to 1 Tl at 2.53–3.12 Å
Volume 1852.1 Å³ per formula unit, formation energy -247.94 eV per formula unit

SrNi2Sb2
Space group I4/mmm (No. 139), 10 atoms in the conventional cell
Cell: a = 4.401 Å, c = 10.780 Å
Sr ×2 at 0.5000 0.5000 0.5000
Ni ×4 at 0.5000 0.0000 0.2500
Sb ×4 at 0.0000 0.0000 0.3631
Volume 104.4 Å³ per formula unit, formation energy -3.04 eV per formula unit